# Crystal structures (computed, ±0.03 eV per atom)

Mn3O2F4
Space group C2/m (No. 12), 36 atoms in the conventional cell
Cell: a = 20.645 Å, b = 6.511 Å, c = 3.066 Å, β = 92.71 °
Mn ×4 at 0.6721 0.5000 0.9985; neighbours 2 O at 1.80–2.04 Å, 4 F at 1.93–2.15 Å
Mn ×4 at 0.8269 0.5000 0.4826; neighbours 1 O at 2.04 Å, 5 F at 2.04–2.24 Å
Mn ×2 at 0.0000 0.5000 0.0000; neighbours 4 F at 1.94–2.12 Å, 2 O at 1.97 Å
Mn ×2 at 0.0000 0.0000 0.5000; neighbours 4 O at 2.00 Å, 2 F at 2.20 Å
O ×4 at 0.7283 0.5000 0.4668; neighbours 3 Mn at 1.80–2.04 Å
O ×4 at 0.0000 0.8024 0.0000; neighbours 3 Mn at 1.97–2.00 Å
F ×8 at 0.1596 0.7029 0.0136; neighbours 3 Mn at 1.95–2.04 Å
F ×4 at 0.9355 0.5000 0.5185; neighbours 3 Mn at 1.94–2.24 Å
F ×4 at 0.8932 0.0000 0.4745; neighbours 3 Mn at 1.93–2.20 Å
Volume 102.9 Å³ per formula unit, formation energy -22.37 eV per formula unit

Mn2OF2
Space group P1 (No. 1), 40 atoms in the conventional cell
Cell: a = 8.653 Å, b = 8.694 Å, c = 8.722 Å, α = 109.71 °, β = 109.31 °, γ = 109.14 °
Mn ×1 at 0.2274 0.7652 0.9547; neighbours 2 O at 2.07–2.12 Å, 4 F at 2.11–2.23 Å
Mn ×1 at 0.9960 0.9998 0.9639; neighbours 3 O at 2.07–2.11 Å, 3 F at 2.33–2.42 Å
Mn ×1 at 0.5186 0.0227 0.5067; neighbours 2 O at 2.03–2.05 Å, 4 F at 2.16–2.32 Å
Mn ×1 at 0.5148 0.4877 0.0025; neighbours 1 O at 2.04 Å, 5 F at 2.11–2.19 Å
Mn ×1 at 0.0131 0.2575 0.7348; neighbours 3 O at 2.04–2.13 Å, 3 F at 2.27–2.51 Å
Mn ×1 at 0.4573 0.2100 0.2495; neighbours 2 O at 2.06–2.08 Å, 4 F at 2.18–2.27 Å
Mn ×1 at 0.7744 0.0481 0.3101; neighbours 2 O at 2.04–2.10 Å, 4 F at 2.13–2.34 Å
Mn ×1 at 0.7276 0.5164 0.7657; neighbours 3 O at 2.08–2.14 Å, 2 F at 2.13–2.28 Å
Mn ×1 at 0.7197 0.7648 0.4983; neighbours 2 O at 2.02–2.03 Å, 4 F at 2.13–2.51 Å
Mn ×1 at 0.2751 0.2429 0.5248; neighbours 2 O at 2.02–2.09 Å, 4 F at 2.14–2.29 Å
Mn ×1 at 0.2364 0.4589 0.1930; neighbours 1 O at 2.03 Å, 5 F at 2.12–2.22 Å
Mn ×1 at 0.2489 0.9547 0.7301; neighbours 2 O at 2.04–2.06 Å, 4 F at 2.14–2.29 Å
Mn ×1 at 0.0293 0.4943 0.5161; neighbours 2 O at 2.03 Å, 4 F at 2.15–2.36 Å
Mn ×1 at 0.5284 0.7772 0.7525; neighbours 2 O at 2.02–2.08 Å, 4 F at 2.13–2.34 Å
Mn ×1 at 0.9565 0.7041 0.2356; neighbours 1 O at 2.07 Å, 5 F at 2.08–2.24 Å
Mn ×1 at 0.7923 0.2609 0.0202; neighbours 2 O at 2.04–2.06 Å, 4 F at 2.13–2.35 Å
O ×1 at 0.5210 0.2633 0.5201; neighbours 4 Mn at 2.05–2.09 Å
O ×1 at 0.9956 0.2392 0.9564; neighbours 4 Mn at 2.03–2.11 Å
O ×1 at 0.2749 0.7279 0.7304; neighbours 4 Mn at 2.02–2.07 Å
O ×1 at 0.7596 0.0196 0.5358; neighbours 4 Mn at 2.02–2.10 Å
O ×1 at 0.2454 0.0214 0.9758; neighbours 4 Mn at 2.04–2.12 Å
O ×1 at 0.0436 0.2623 0.5042; neighbours 4 Mn at 2.02–2.13 Å
O ×1 at 0.7368 0.4624 0.9892; neighbours 4 Mn at 2.04–2.14 Å
O ×1 at 0.7540 0.7529 0.7354; neighbours 4 Mn at 2.03–2.11 Å
F ×1 at 0.9589 0.4973 0.7423; neighbours 4 Mn at 2.13–2.27 Å
F ×1 at 0.4694 0.5268 0.7693; neighbours 4 Mn at 2.11–2.28 Å
F ×1 at 0.2760 0.2227 0.7797; neighbours 4 Mn at 2.13–2.32 Å
F ×1 at 0.4745 0.9486 0.2190; neighbours 4 Mn at 2.11–2.26 Å
F ×1 at 0.2154 0.2474 0.2688; neighbours 4 Mn at 2.13–2.33 Å
F ×1 at 0.2957 0.5577 0.0113; neighbours 4 Mn at 2.16–2.51 Å
F ×1 at 0.9489 0.7242 0.4960; neighbours 4 Mn at 2.13–2.36 Å
F ×1 at 0.5375 0.0452 0.7671; neighbours 4 Mn at 2.13–2.26 Å
F ×1 at 0.7368 0.7714 0.2186; neighbours 4 Mn at 2.13–2.51 Å
F ×1 at 0.7549 0.0030 0.0448; neighbours 4 Mn at 2.15–2.42 Å
F ×1 at 0.2175 0.9480 0.4608; neighbours 4 Mn at 2.14–2.32 Å
F ×1 at 0.5126 0.4751 0.2462; neighbours 4 Mn at 2.17–2.26 Å
F ×1 at 0.7327 0.2868 0.2696; neighbours 4 Mn at 2.18–2.35 Å
F ×1 at 0.0405 0.7949 0.0702; neighbours 3 Mn at 2.08–2.35 Å
F ×1 at 0.4293 0.7199 0.4446; neighbours 4 Mn at 2.12–2.34 Å
F ×1 at 0.0526 0.5170 0.2860; neighbours 4 Mn at 2.13–2.28 Å
Volume 63.3 Å³ per formula unit, formation energy -12.73 eV per formula unit

Mn6O7F5
Space group P1 (No. 1), 18 atoms in the conventional cell
Cell: a = 4.469 Å, b = 5.535 Å, c = 7.552 Å, α = 85.74 °, β = 89.49 °, γ = 88.65 °
Mn ×1 at 0.4989 0.4975 0.9981; neighbours 4 O at 1.94–2.04 Å, 2 F at 2.10 Å
Mn ×1 at 0.5119 0.8266 0.6477; neighbours 3 O at 1.87–1.94 Å, 3 F at 1.95–2.04 Å, 1 Mn at 2.82 Å
Mn ×1 at 0.5084 0.1798 0.3590; neighbours 4 O at 1.79–1.95 Å, 2 F at 1.95–2.00 Å, 1 Mn at 2.82 Å
Mn ×1 at 0.9928 0.3323 0.6744; neighbours 4 O at 1.92–2.00 Å, 2 F at 2.07 Å
Mn ×1 at 0.9777 0.6503 0.3160; neighbours 4 O at 1.86–2.04 Å, 2 F at 1.94–2.22 Å
Mn ×1 at 0.0130 0.0048 0.0049; neighbours 2 O at 1.89–1.92 Å, 4 F at 1.95–1.97 Å
O ×1 at 0.7800 0.3634 0.4527; neighbours 3 Mn at 1.79–2.04 Å
O ×1 at 0.8103 0.7182 0.0932; neighbours 3 Mn at 1.86–2.04 Å
O ×1 at 0.6937 0.5426 0.7678; neighbours 3 Mn at 1.92–1.94 Å
O ×1 at 0.7132 0.8840 0.4313; neighbours 3 Mn at 1.87–1.98 Å
O ×1 at 0.2954 0.1195 0.5619; neighbours 3 Mn at 1.81–2.00 Å
O ×1 at 0.3068 0.4543 0.2309; neighbours 3 Mn at 1.94 Å
O ×1 at 0.1974 0.2846 0.9016; neighbours 3 Mn at 1.89–1.99 Å
F ×1 at 0.7643 0.0412 0.7938; neighbours 3 Mn at 1.95–2.07 Å
F ×1 at 0.7275 0.2051 0.1345; neighbours 3 Mn at 1.95–2.10 Å
F ×1 at 0.2744 0.7971 0.8654; neighbours 3 Mn at 1.95–2.11 Å
F ×1 at 0.1903 0.6281 0.5403; neighbours 3 Mn at 1.94–2.07 Å
F ×1 at 0.2441 0.9706 0.2268; neighbours 3 Mn at 1.97–2.22 Å
Volume 186.2 Å³ per formula unit, formation energy -39.87 eV per formula unit

Mn6O7F5
Space group C2 (No. 5), 36 atoms in the conventional cell
Cell: a = 9.108 Å, b = 6.262 Å, c = 7.387 Å, β = 115.55 °
Mn ×4 at 0.3153 0.0036 0.8433; neighbours 4 O at 1.88–2.07 Å, 2 F at 2.06–2.27 Å
Mn ×4 at 0.6671 0.0044 0.6740; neighbours 3 O at 1.83–1.93 Å, 3 F at 1.94–2.16 Å
Mn ×2 at 0.5000 0.5071 0.5000; neighbours 2 F at 1.87 Å, 4 O at 1.88–1.90 Å
Mn ×2 at 0.5000 0.4743 0.0000; neighbours 3 O at 1.85–1.88 Å, 3 F at 1.99–2.14 Å
O ×4 at 0.6598 0.3120 0.6681; neighbours 3 Mn at 1.88–1.93 Å
O ×4 at 0.7793 0.9938 0.9475; neighbours 3 Mn at 1.83–2.07 Å
O ×4 at 0.3399 0.6996 0.3366; neighbours 3 Mn at 1.88–1.91 Å
O ×2 at 0.5000 0.1781 0.0000; neighbours 3 Mn at 1.85–1.92 Å
F ×4 at 0.0928 0.0074 0.3180; neighbours 3 Mn at 1.87–2.16 Å
F ×4 at 0.4217 0.0032 0.6163; neighbours 3 Mn at 1.94–2.27 Å
F ×2 at 0.5000 0.7926 0.0000; neighbours 3 Mn at 1.99–2.06 Å
Volume 190.1 Å³ per formula unit, formation energy -40.25 eV per formula unit

Mn6O11F
Space group P1 (No. 1), 18 atoms in the conventional cell
Cell: a = 4.414 Å, b = 5.296 Å, c = 7.263 Å, α = 86.21 °, β = 89.92 °, γ = 89.13 °
Mn ×1 at 0.4919 0.4924 0.9985; neighbours 6 O at 1.88–1.96 Å
Mn ×1 at 0.5168 0.8433 0.6747; neighbours 5 O at 1.78–1.91 Å, 1 F at 1.97 Å
Mn ×1 at 0.5031 0.1684 0.3349; neighbours 6 O at 1.87–1.94 Å
Mn ×1 at 0.9944 0.3268 0.6668; neighbours 5 O at 1.91–1.96 Å, 1 F at 2.07 Å
Mn ×1 at 0.9887 0.6684 0.3210; neighbours 5 O at 1.80–1.89 Å, 1 F at 1.95 Å, 1 Mn at 2.80 Å
Mn ×1 at 0.0032 0.9988 0.0045; neighbours 6 O at 1.86–1.90 Å, 1 Mn at 2.80 Å
O ×1 at 0.8067 0.3776 0.4297; neighbours 3 Mn at 1.87–1.91 Å
O ×1 at 0.8008 0.0227 0.7778; neighbours 3 Mn at 1.78–1.96 Å
O ×1 at 0.8013 0.7033 0.1007; neighbours 3 Mn at 1.80–1.96 Å
O ×1 at 0.6935 0.2022 0.1030; neighbours 3 Mn at 1.88–1.90 Å
O ×1 at 0.6857 0.5340 0.7672; neighbours 3 Mn at 1.87–1.91 Å
O ×1 at 0.7031 0.8758 0.4373; neighbours 3 Mn at 1.88–1.91 Å
O ×1 at 0.3163 0.1347 0.5670; neighbours 3 Mn at 1.87–1.91 Å
O ×1 at 0.3038 0.4637 0.2310; neighbours 3 Mn at 1.88–1.90 Å
O ×1 at 0.2981 0.7887 0.8960; neighbours 3 Mn at 1.88–1.90 Å
O ×1 at 0.1963 0.9612 0.2317; neighbours 3 Mn at 1.86–1.94 Å
O ×1 at 0.1925 0.2890 0.9022; neighbours 3 Mn at 1.87–1.92 Å
F ×1 at 0.2039 0.6490 0.5561; neighbours 3 Mn at 1.95–2.07 Å
Volume 169.4 Å³ per formula unit, formation energy -34.08 eV per formula unit

Mn6O5F7
Space group P1 (No. 1), 18 atoms in the conventional cell
Cell: a = 4.660 Å, b = 5.532 Å, c = 7.786 Å, α = 94.55 °, β = 90.41 °, γ = 90.15 °
Mn ×1 at 0.5550 0.5076 0.0114; neighbours 2 O at 2.04 Å, 4 F at 2.07–2.19 Å
Mn ×1 at 0.4523 0.1668 0.6540; neighbours 2 O at 1.83–1.89 Å, 4 F at 1.97–2.11 Å
Mn ×1 at 0.4820 0.8121 0.3454; neighbours 3 O at 1.88–2.03 Å, 3 F at 1.94–2.32 Å
Mn ×1 at 0.0080 0.6739 0.6708; neighbours 3 O at 1.88–1.93 Å, 3 F at 2.01–2.06 Å
Mn ×1 at 0.0024 0.3417 0.3398; neighbours 3 O at 1.86–2.02 Å, 3 F at 2.02–2.20 Å
Mn ×1 at 0.0125 0.9948 0.9771; neighbours 2 O at 1.81–1.92 Å, 4 F at 1.93–2.08 Å
O ×1 at 0.1902 0.6031 0.4574; neighbours 3 Mn at 1.86–2.03 Å
O ×1 at 0.1991 0.9698 0.7568; neighbours 3 Mn at 1.83–1.93 Å
O ×1 at 0.2941 0.1121 0.4293; neighbours 3 Mn at 1.89–2.02 Å
O ×1 at 0.7033 0.5455 0.2596; neighbours 3 Mn at 1.88–2.04 Å
O ×1 at 0.8348 0.7209 0.8881; neighbours 3 Mn at 1.81–2.05 Å
F ×1 at 0.1888 0.2887 0.0807; neighbours 3 Mn at 1.93–2.20 Å
F ×1 at 0.3049 0.8048 0.1147; neighbours 3 Mn at 1.97–2.13 Å
F ×1 at 0.3029 0.4716 0.7833; neighbours 3 Mn at 2.01–2.12 Å
F ×1 at 0.7077 0.8744 0.5549; neighbours 3 Mn at 1.94–2.11 Å
F ×1 at 0.6804 0.1895 0.8762; neighbours 3 Mn at 2.02–2.07 Å
F ×1 at 0.7725 0.3706 0.5867; neighbours 3 Mn at 1.97–2.20 Å
F ×1 at 0.8091 0.0521 0.2138; neighbours 3 Mn at 2.02–2.32 Å
Volume 200.1 Å³ per formula unit, formation energy -43.34 eV per formula unit

Mn6O7F5
Space group P1 (No. 1), 36 atoms in the conventional cell
Cell: a = 4.495 Å, b = 5.549 Å, c = 14.894 Å, α = 90.05 °, β = 91.41 °, γ = 90.91 °
Mn ×1 at 0.0192 0.8291 0.5885; neighbours 4 O at 1.89–2.13 Å, 2 F at 2.01–2.29 Å
Mn ×1 at 0.0022 0.1508 0.7580; neighbours 3 O at 1.89–1.97 Å, 3 F at 1.98–2.07 Å
Mn ×1 at 0.0213 0.8443 0.9228; neighbours 4 O at 1.86–2.08 Å, 2 F at 1.92–2.25 Å
Mn ×1 at 0.0258 0.8407 0.2550; neighbours 4 O at 1.83–2.12 Å, 2 F at 1.95–2.24 Å
Mn ×1 at 0.0439 0.1507 0.4187; neighbours 3 O at 1.83–2.03 Å, 3 F at 1.89–2.21 Å
Mn ×1 at 0.0305 0.1482 0.0896; neighbours 2 O at 1.86–1.88 Å, 4 F at 1.97–2.10 Å
Mn ×1 at 0.4940 0.6448 0.4106; neighbours 4 O at 1.87–2.01 Å, 2 F at 1.95–2.17 Å
Mn ×1 at 0.4985 0.6570 0.0778; neighbours 3 O at 1.89–1.94 Å, 3 F at 1.98–2.14 Å
Mn ×1 at 0.4934 0.6522 0.7460; neighbours 4 O at 1.91–2.02 Å, 2 F at 2.04 Å
Mn ×1 at 0.5023 0.3722 0.9055; neighbours 4 O at 1.79–1.96 Å, 2 F at 1.95–2.04 Å
Mn ×1 at 0.4878 0.3560 0.5792; neighbours 3 O at 1.85–1.97 Å, 3 F at 1.97–2.09 Å
Mn ×1 at 0.4868 0.3745 0.2496; neighbours 4 O at 1.77–1.96 Å, 2 F at 1.97–2.02 Å
O ×1 at 0.2080 0.8911 0.7007; neighbours 3 Mn at 1.89–1.97 Å
O ×1 at 0.2236 0.9005 0.3621; neighbours 3 Mn at 1.83–2.01 Å
O ×1 at 0.2228 0.8946 0.0322; neighbours 3 Mn at 1.86–1.94 Å
O ×1 at 0.2320 0.1167 0.8655; neighbours 3 Mn at 1.89–1.98 Å
O ×1 at 0.2328 0.0945 0.5312; neighbours 3 Mn at 1.89–1.96 Å
O ×1 at 0.2426 0.1120 0.1977; neighbours 3 Mn at 1.86–1.99 Å
O ×1 at 0.2776 0.5998 0.8536; neighbours 3 Mn at 1.79–2.08 Å
O ×1 at 0.2780 0.5835 0.5141; neighbours 3 Mn at 1.85–2.13 Å
O ×1 at 0.2737 0.4005 0.3477; neighbours 3 Mn at 1.77–2.03 Å
O ×1 at 0.2798 0.5932 0.1820; neighbours 3 Mn at 1.83–2.12 Å
O ×1 at 0.7272 0.6224 0.9729; neighbours 3 Mn at 1.90–1.96 Å
O ×1 at 0.7198 0.3828 0.8055; neighbours 3 Mn at 1.80–2.02 Å
O ×1 at 0.7105 0.6218 0.6384; neighbours 3 Mn at 1.91–1.97 Å
O ×1 at 0.7251 0.6232 0.3036; neighbours 3 Mn at 1.90–1.95 Å
F ×1 at 0.2224 0.3937 0.6866; neighbours 3 Mn at 1.98–2.05 Å
F ×1 at 0.2682 0.3866 0.0140; neighbours 3 Mn at 1.95–2.04 Å
F ×1 at 0.7646 0.3616 0.4684; neighbours 3 Mn at 1.89–2.17 Å
F ×1 at 0.7407 0.3705 0.1398; neighbours 3 Mn at 1.97–2.14 Å
F ×1 at 0.7582 0.8825 0.8206; neighbours 3 Mn at 1.92–2.07 Å
F ×1 at 0.7659 0.8613 0.4765; neighbours 3 Mn at 1.95–2.21 Å
F ×1 at 0.7392 0.1299 0.6475; neighbours 3 Mn at 1.97–2.29 Å
F ×1 at 0.7550 0.1432 0.9813; neighbours 3 Mn at 2.01–2.25 Å
F ×1 at 0.7725 0.8728 0.1478; neighbours 3 Mn at 1.95–2.10 Å
F ×1 at 0.7541 0.1410 0.3088; neighbours 3 Mn at 1.97–2.24 Å
Volume 185.7 Å³ per formula unit, formation energy -39.68 eV per formula unit

Mn3O5F
Space group P-1 (No. 2), 18 atoms in the conventional cell
Cell: a = 4.464 Å, b = 5.320 Å, c = 7.344 Å, α = 85.82 °, β = 88.69 °, γ = 88.08 °
Mn ×2 at 0.4942 0.1600 0.8316; neighbours 6 O at 1.87–2.00 Å
Mn ×1 at 0.5000 0.5000 0.5000; neighbours 4 O at 1.91 Å, 2 F at 2.02 Å
Mn ×1 at 0.0000 0.0000 0.5000; neighbours 4 O at 1.88–1.98 Å, 2 F at 2.02 Å
Mn ×2 at 0.9781 0.3311 0.1509; neighbours 5 O at 1.79–1.94 Å, 1 F at 1.91 Å, 1 Mn at 2.76 Å
O ×2 at 0.7991 0.0445 0.2614; neighbours 3 Mn at 1.87–1.98 Å
O ×2 at 0.8032 0.3729 0.9334; neighbours 3 Mn at 1.79–2.00 Å
O ×2 at 0.6978 0.8700 0.9375; neighbours 3 Mn at 1.88–1.90 Å
O ×2 at 0.6868 0.1944 0.6011; neighbours 3 Mn at 1.88–1.91 Å
O ×2 at 0.7011 0.5447 0.2661; neighbours 3 Mn at 1.87–1.92 Å
F ×2 at 0.8166 0.6867 0.6224; neighbours 3 Mn at 1.91–2.02 Å
Volume 86.9 Å³ per formula unit, formation energy -17.76 eV per formula unit